Crystal structures (calculated, from a machine-learned potential, ±1.2 kcal/mol per atom)

BaNiY2O5
Space group Immm (No. 71), 18 atoms in the conventional cell
Cell: a = 3.753 Å, b = 5.729 Å, c = 11.278 Å
Ba ×2 at 0.5000 0.5000 0.0000
Y ×4 at 0.5000 0.0000 0.7975
Ni ×2 at 0.5000 0.5000 0.5000
O ×8 at 0.0000 0.7597 0.8513
O ×2 at 0.5000 0.0000 0.0000
Volume 121.2 Å³ per formula unit, formation energy -656 kcal/mol

MgY2Pd2
Space group P4/mbm (No. 127), 10 atoms in the conventional cell
Cell: a = 7.601 Å, c = 3.773 Å
Y ×4 at 0.6689 0.1689 0.5000
Mg ×2 at 0.5000 0.5000 0.0000
Pd ×4 at 0.1318 0.6318 0.0000
Volume 109.0 Å³ per formula unit, formation energy -90 kcal/mol

Pd2BBr
Space group R-3m (No. 166), 12 atoms in the conventional cell
Cell: a = 3.339 Å, c = 18.578 Å
B ×3 at 0.3333 0.6667 0.6667
Pd ×6 at 0.6667 0.3333 0.6123
Br ×3 at 0.0000 0.0000 0.5000
Volume 59.8 Å³ per formula unit, formation energy -12 kcal/mol

Sc3Tl
Space group P6_3/mmc (No. 194), 8 atoms in the conventional cell
Cell: a = 6.374 Å, c = 5.175 Å
Sc ×6 at 0.1677 0.3355 0.2500
Tl ×2 at 0.3333 0.6667 0.7500
Volume 91.0 Å³ per formula unit, formation energy -26 kcal/mol

Crystal structures (±0.05 eV per atom)

### MgBe2Co4O8
Space group Imm2 (No. 44), 30 atoms in the conventional cell
Cell: a = 5.500 Å, b = 5.625 Å, c = 8.936 Å
Mg ×2 at 0.0000 0.0000 0.2204; neighbours 4 O at 1.85–1.93 Å
Be ×2 at 0.5000 0.5000 0.4565; neighbours 4 O at 1.63–1.77 Å
Be ×2 at 0.5000 0.0000 0.2886; neighbours 4 O at 1.69–1.76 Å
Co ×4 at 0.2377 0.5000 0.1319; neighbours 6 O at 2.00–2.24 Å
Co ×4 at 0.0000 0.2707 0.4527; neighbours 5 O at 1.86–2.09 Å, 1 Co at 2.58 Å
O ×4 at 0.5000 0.7632 0.1604; neighbours 1 Be at 1.76 Å, 3 Co at 1.86–2.08 Å
O ×4 at 0.0000 0.7566 0.0816; neighbours 1 Be at 1.77 Å, 1 Mg at 1.85 Å, 2 Co at 2.00 Å
O ×4 at 0.7648 0.5000 0.3742; neighbours 1 Be at 1.63 Å, 3 Co at 1.96–2.17 Å
O ×4 at 0.7673 0.0000 0.3819; neighbours 1 Be at 1.69 Å, 1 Mg at 1.93 Å, 3 Co at 2.09–2.24 Å
Volume 138.2 Å³ per formula unit, formation energy −24.97 eV per formula unit

---

### Mg3SbO4
Space group Amm2 (No. 38), 16 atoms in the conventional cell
Cell: a = 3.835 Å, b = 7.168 Å, c = 7.878 Å
Mg ×2 at 0.0000 0.5000 0.9301; neighbours 4 O at 2.06–2.14 Å
Mg ×4 at 0.5000 0.7290 0.1961; neighbours 4 O at 2.00–2.04 Å
Sb ×2 at 0.0000 0.5000 0.5244; neighbours 4 O at 2.06–2.25 Å
O ×2 at 0.5000 0.5000 0.6189; neighbours 2 Mg at 2.04 Å, 2 Sb at 2.06 Å
O ×2 at 0.5000 0.5000 0.0514; neighbours 4 Mg at 2.00–2.14 Å
O ×4 at 0.0000 0.2989 0.7429; neighbours 3 Mg at 2.02–2.06 Å, 1 Sb at 2.25 Å
Volume 108.3 Å³ per formula unit, formation energy −16.77 eV per formula unit

---

### MgYPd
Space group P-62m (No. 189), 9 atoms in the conventional cell
Cell: a = 7.413 Å, c = 4.012 Å
Y ×3 at 0.4119 0.4119 0.0000; neighbours 5 Pd at 3.01–3.05 Å, 6 Mg at 3.24–3.33 Å, 6 Y at 3.88–4.01 Å
Mg ×3 at 0.7553 0.7553 0.5000; neighbours 4 Pd at 2.70–2.86 Å, 2 Mg at 3.14 Å, 6 Y at 3.24–3.33 Å
Pd ×2 at 0.6667 0.3333 0.5000; neighbours 3 Mg at 2.86 Å, 6 Y at 3.01 Å
Pd ×1 at 0.0000 0.0000 0.0000; neighbours 6 Mg at 2.70 Å, 3 Y at 3.05 Å
Volume 63.7 Å³ per formula unit, formation energy −2.07 eV per formula unit

---

### Fe9P8O32
Space group P-1 (No. 2), 49 atoms in the conventional cell
Cell: a = 8.669 Å, b = 8.699 Å, c = 9.532 Å, α = 112.48 °, β = 105.36 °, γ = 98.83 °
Fe ×2 at 0.8137 0.2821 0.0712; neighbours 5 O at 1.83–2.08 Å
Fe ×2 at 0.2912 0.1393 0.5811; neighbours 6 O at 1.91–2.19 Å
Fe ×2 at 0.3374 0.7118 0.4831; neighbours 5 O at 1.82–2.03 Å
Fe ×1 at 0.0000 0.5000 0.5000; neighbours 4 O at 1.93–2.03 Å
Fe ×1 at 0.5000 0.5000 0.0000; neighbours 6 O at 2.01–2.22 Å
Fe ×1 at 0.0000 0.0000 0.0000; neighbours 6 O at 1.95–2.51 Å
P ×2 at 0.3616 0.9547 0.3038; neighbours 4 O at 1.51–1.56 Å
P ×2 at 0.8130 0.6062 0.8875; neighbours 4 O at 1.51–1.55 Å
P ×2 at 0.6590 0.4503 0.2631; neighbours 4 O at 1.49–1.55 Å
P ×2 at 0.9278 0.1227 0.3418; neighbours 4 O at 1.51–1.56 Å
O ×2 at 0.2764 0.5105 0.2979; neighbours 1 P at 1.55 Å, 1 Fe at 1.82 Å
O ×2 at 0.1150 0.1746 0.4298; neighbours 1 P at 1.52 Å, 1 Fe at 1.95 Å
O ×2 at 0.8954 0.1357 0.1788; neighbours 1 P at 1.56 Å, 2 Fe at 2.02–2.17 Å
O ×2 at 0.1425 0.7376 0.5552; neighbours 1 P at 1.56 Å, 2 Fe at 2.00–2.03 Å
O ×2 at 0.7265 0.1168 0.6015; neighbours 1 P at 1.56 Å, 2 Fe at 2.03–2.19 Å
O ×2 at 0.1815 0.2065 0.0717; neighbours 1 P at 1.51 Å, 1 Fe at 1.95 Å
O ×2 at 0.8410 0.9457 0.3182; neighbours 1 P at 1.51 Å, 1 Fe at 1.91 Å
O ×2 at 0.0066 0.4062 0.0752; neighbours 1 P at 1.54 Å, 1 Fe at 1.83 Å
O ×2 at 0.7631 0.0848 0.8610; neighbours 1 P at 1.53 Å, 2 Fe at 1.96–2.51 Å
O ×2 at 0.5080 0.8874 0.2830; neighbours 1 P at 1.51 Å, 1 Fe at 1.98 Å
O ×2 at 0.4000 0.6030 0.6243; neighbours 1 P at 1.49 Å, 1 Fe at 1.94 Å
O ×2 at 0.1508 0.5235 0.7013; neighbours 1 P at 1.55 Å, 2 Fe at 1.93–2.08 Å
O ×2 at 0.7244 0.5320 0.9759; neighbours 1 P at 1.52 Å, 1 Fe at 2.01 Å
O ×2 at 0.5758 0.8477 0.5755; neighbours 1 P at 1.56 Å, 2 Fe at 1.98–2.14 Å
O ×2 at 0.4103 0.6877 0.9172; neighbours 1 P at 1.55 Å, 2 Fe at 2.02–2.22 Å
O ×2 at 0.3842 0.3852 0.7372; neighbours 1 P at 1.53 Å, 2 Fe at 1.96–2.17 Å
Volume 613.8 Å³ per formula unit, formation energy −104.41 eV per formula unit